Relaxed crystal structures (calculated, ±0.05 eV/atom)

### Sr2Co2GaO7
Space group Ima2 (No. 46), 48 atoms in the conventional cell
Cell: a = 23.173 Å, b = 5.144 Å, c = 5.087 Å
Sr ×8; neighbours 9 O at 2.44–2.79 Å
Ga ×4; neighbours 4 O at 1.85–1.88 Å
Co ×8; neighbours 4 O at 1.76–1.87 Å
O ×8; neighbours 2 Co at 1.76–1.87 Å, 2 Sr at 2.67 Å
O ×4; neighbours 2 Ga at 1.88 Å, 2 Sr at 2.44 Å
O ×8; neighbours 1 Ga at 1.85 Å, 4 Sr at 2.50–2.79 Å
O ×8; neighbours 2 Co at 1.77–1.87 Å, 2 Sr at 2.64 Å
Volume 151.6 Å³ per formula unit, formation energy -1.869 eV/atom

### Sr2Co2YGaO7
Space group Ima2 (No. 46), 52 atoms in the conventional cell
Cell: a = 22.127 Å, b = 5.620 Å, c = 5.484 Å
Sr ×8; neighbours 9 O at 2.45–3.30 Å
Y ×4; neighbours 8 O at 2.30–2.61 Å
Ga ×4; neighbours 4 O at 1.82–1.88 Å
Co ×8; neighbours 5 O at 1.97–2.16 Å
O ×8; neighbours 2 Co at 1.99–2.05 Å, 2 Y at 2.30–2.52 Å, 2 Sr at 2.62–2.77 Å
O ×4; neighbours 2 Ga at 1.88 Å, 2 Sr at 2.48 Å
O ×8; neighbours 1 Ga at 1.82 Å, 1 Co at 2.16 Å, 4 Sr at 2.45–3.30 Å
O ×8; neighbours 2 Co at 1.97 Å, 2 Y at 2.32–2.61 Å, 2 Sr at 2.61–2.92 Å
Volume 170.5 Å³ per formula unit, formation energy -2.542 eV/atom

### PrCoGa
Space group Pnma (No. 62), 12 atoms in the conventional cell
Cell: a = 7.393 Å, b = 4.524 Å, c = 6.688 Å
Pr ×4; neighbours 6 Co at 2.85–3.77 Å, 7 Ga at 3.09–3.96 Å, 8 Pr at 3.37–4.83 Å
Ga ×4; neighbours 4 Co at 2.45–2.58 Å, 7 Pr at 3.09–3.96 Å
Co ×4; neighbours 4 Ga at 2.45–2.58 Å, 6 Pr at 2.85–3.77 Å, 2 Co at 3.19 Å
Volume 55.9 Å³ per formula unit, formation energy -0.510 eV/atom

Relaxed crystal structure (±5 kJ/mol per atom)

### Fe2CoGa
Space group F-43m (No. 216), 16 atoms in the conventional cell
Cell: a = 5.724 Å
Ga ×4 at 0.2500 0.7500 0.7500; neighbours 10 Fe at 2.48–2.86 Å, 4 Co at 2.48 Å
Fe ×4 at 0.5000 0.5000 0.5000; neighbours 4 Ga at 2.48 Å, 4 Fe at 2.48 Å, 6 Co at 2.86 Å
Fe ×4 at 0.2500 0.2500 0.7500; neighbours 4 Fe at 2.48 Å, 4 Co at 2.48 Å, 6 Ga at 2.86 Å
Co ×4 at 0.5000 0.5000 0.0000; neighbours 10 Fe at 2.48–2.86 Å, 4 Ga at 2.48 Å
Volume 46.9 Å³ per formula unit, formation energy -64 kJ/mol
Same arrangement of atoms: Li2AuGe, Ti2MnSn, Mo2CoTl, Li2PdIn

A2Co15Ga2 in R-3m (No. 166): A = Ce, Pr, Nd and Sm

| compound | a (Å) | c (Å) | volume per formula unit (Å³) | A–Co distance (Å) | formation energy (kJ/mol) |
| --- | --- | --- | --- | --- | --- |
| Ce2Co15Ga2 | 8.370 | 12.277 | 248.3 | 2.91 | −242 |
| Pr2Co15Ga2 | 8.418 | 12.301 | 251.7 | 2.95 | −189 |
| Nd2Co15Ga2 | 8.408 | 12.284 | 250.7 | 2.94 | −194 |
| Sm2Co15Ga2 | 8.384 | 12.250 | 248.6 | 2.93 | −214 |